# Reactions of Y2S3 with sulfides of the lanthanides (calculated, from a machine-learned potential, ±0.2 eV)

element: La, Ce, Pr, Nd
reaction: La2S3 + 3 Y2S3 -> 2 LaY3S6, Ce2S3 + 3 Y2S3 -> 2 CeY3S6, Pr2S3 + 3 Y2S3 -> 2 PrY3S6, Nd2S3 + 3 Y2S3 -> 2 NdY3S6
energy per formula unit of product (eV): -0.20, -0.15, -0.11, -0.09